## Crystal structures (calculated, machine-learned potential, ±1.2 kcal/mol per atom)

TlThF5
Space group P2_1/c (No. 14), 28 atoms in the conventional cell
Cell: a = 8.032 Å, b = 7.162 Å, c = 8.891 Å, β = 117.75 °
Th ×4 at 0.0843 0.6559 0.8618; neighbours 9 F at 2.22–2.41 Å
Tl ×4 at 0.5761 0.6286 0.3461; neighbours 5 F at 2.72–2.81 Å
F ×4 at 0.8423 0.4788 0.6417; neighbours 2 Th at 2.38 Å, 1 Tl at 2.72 Å
F ×4 at 0.8352 0.5777 0.9270; neighbours 2 Th at 2.37–2.39 Å, 1 Tl at 2.81 Å
F ×4 at 0.3952 0.6845 0.9977; neighbours 1 Th at 2.22 Å, 2 Tl at 2.75–2.77 Å
F ×4 at 0.1717 0.3616 0.7862; neighbours 2 Th at 2.37–2.41 Å, 1 Tl at 2.78 Å
F ×4 at 0.1350 0.7963 0.1242; neighbours 2 Th at 2.36–2.39 Å
Volume 113.2 Å³ per formula unit, formation energy −593 kcal/mol

WO3
Space group P1 (No. 1), 100 atoms in the conventional cell
Cell: a = 10.718 Å, b = 11.754 Å, c = 11.894 Å, α = 87.06 °, β = 87.26 °, γ = 79.99 °
W: neighbours 5 to 6 O at 1.68–2.66 Å
O: neighbours 1 to 4 W at 1.68–2.66 Å
Volume 58.9 Å³ per formula unit, formation energy −189 kcal/mol

InBO3
Space group R-3c (No. 167), 30 atoms in the conventional cell
Cell: a = 4.812 Å, c = 15.367 Å
In ×6 at 0.3333 0.6667 0.1667; neighbours 6 O at 2.15 Å
B ×6 at 0.6667 0.3333 0.0833; neighbours 3 O at 1.38 Å
O ×18 at 0.7142 0.0000 0.2500; neighbours 1 B at 1.38 Å, 2 In at 2.15 Å
Volume 51.4 Å³ per formula unit, formation energy −276 kcal/mol

FeOF
Space group R3 (No. 146), 27 atoms in the conventional cell
Cell: a = 5.087 Å, c = 13.753 Å
Fe ×3 at 0.0000 0.0000 0.8603; neighbours 3 O at 1.89 Å, 3 F at 2.11 Å
Fe ×3 at 0.6667 0.3333 0.9743; neighbours 3 O at 1.88 Å, 3 F at 2.10 Å
Fe ×3 at 0.3333 0.6667 0.9931; neighbours 3 O at 1.92 Å, 3 F at 2.05 Å
O ×9 at 0.0113 0.3342 0.9244; neighbours 3 Fe at 1.88–1.92 Å
F ×9 at 0.9422 0.6872 0.7500; neighbours 3 Fe at 2.05–2.11 Å
Volume 34.2 Å³ per formula unit, formation energy −142 kcal/mol

Na4Eu2SnAs4
Space group Cc (No. 9), 44 atoms in the conventional cell
Cell: a = 9.675 Å, b = 16.749 Å, c = 7.397 Å, β = 91.55 °
Na ×4 at 0.2024 0.2678 0.6220; neighbours 4 As at 2.98–3.52 Å, 4 Na at 3.38–3.73 Å, 2 Sn at 3.42–3.66 Å, 4 Eu at 3.77–4.00 Å
Na ×4 at 0.2905 0.5724 0.8188; neighbours 4 As at 2.87–3.20 Å, 3 Eu at 3.46–3.70 Å, 2 Na at 3.61–4.13 Å
Na ×4 at 0.7149 0.5775 0.7717; neighbours 4 As at 2.88–3.16 Å, 2 Na at 3.38–4.13 Å, 3 Eu at 3.49–3.90 Å, 1 Sn at 3.72 Å
Na ×4 at 0.9946 0.8538 0.7914; neighbours 4 As at 2.95–3.24 Å, 2 Na at 3.38–3.73 Å, 2 Eu at 3.52–3.71 Å, 1 Sn at 3.79 Å
Eu ×4 at 0.7894 0.2612 0.6181; neighbours 6 As at 3.14–3.72 Å, 2 Sn at 3.36–3.61 Å, 7 Na at 3.49–4.00 Å, 1 Eu at 4.16 Å
Eu ×4 at 0.0067 0.4758 0.6255; neighbours 6 As at 3.06–3.56 Å, 2 Sn at 3.35–3.67 Å, 5 Na at 3.46–3.97 Å, 3 Eu at 3.79–4.16 Å
Sn ×4 at 0.9932 0.6677 0.5004; neighbours 4 As at 2.57–2.64 Å, 4 Eu at 3.35–3.67 Å, 4 Na at 3.42–3.79 Å
As ×4 at 0.0010 0.6624 0.8544; neighbours 1 Sn at 2.62 Å, 4 Na at 2.98–3.24 Å, 4 Eu at 3.06–3.72 Å
As ×4 at 0.7796 0.4109 0.8768; neighbours 1 Sn at 2.60 Å, 3 Na at 2.96–3.01 Å, 3 Eu at 3.11–3.41 Å
As ×4 at 0.2209 0.4073 0.9106; neighbours 1 Sn at 2.64 Å, 4 Na at 2.93–3.17 Å, 3 Eu at 3.13–3.29 Å
As ×4 at 0.0064 0.1866 0.8932; neighbours 1 Sn at 2.57 Å, 5 Na at 2.87–3.52 Å, 2 Eu at 3.14–3.28 Å
Volume 299.6 Å³ per formula unit, formation energy −200 kcal/mol

MgSe2
Space group Pa-3 (No. 205), 12 atoms in the conventional cell
Cell: a = 6.411 Å
Mg ×4 at 0.0000 0.0000 0.5000; neighbours 6 Se at 2.70 Å
Se ×8 at 0.6064 0.3936 0.8936; neighbours 1 Se at 2.36 Å, 3 Mg at 2.70 Å
Volume 65.9 Å³ per formula unit, formation energy −73 kcal/mol